## Lowest-energy products of mixtures of solids, 0 K (calculated, machine-learned potential)

CuO + Ba → Cu + BaO   -95 ± 1.4 kcal/mol
6 GaN + 7 Ho → HoGa6 + 6 HoN   -401 ± 40 kcal/mol


## Solid-state reactions, energies at 0 K

2 CuO + Tb2O3 ⟶ Cu2Tb2O5   -1 ± 3 kcal/mol
Sb2S3 + 2 CaS ⟶ Ca2Sb2S5   -1 ± 5 kcal/mol